## Crystal structures (computed, from a machine-learned potential, ±0.03 eV per atom)

Sr2CoWO6
Space group I4/m (No. 87), 20 atoms in the conventional cell
Cell: a = 5.539 Å, c = 7.997 Å
Sr ×4; neighbours 12 O at 2.59–3.03 Å
Co ×2; neighbours 6 O at 2.06–2.08 Å
W ×2; neighbours 6 O at 1.91 Å
O ×4; neighbours 1 W at 1.92 Å, 1 Co at 2.08 Å, 4 Sr at 2.77 Å
O ×8; neighbours 1 W at 1.91 Å, 1 Co at 2.06 Å, 4 Sr at 2.59–3.03 Å
Volume 122.7 Å³ per formula unit, formation energy -26.59 eV per formula unit
Same arrangement of atoms: Sr2ZrTiO6, Sr2MgReO6, Sr2FeReO6, Rb2NaHoF6

Sr2CoWO6
Space group C2/m (No. 12), 20 atoms in the conventional cell
Cell: a = 9.647 Å, b = 5.568 Å, c = 5.623 Å, β = 125.54 °
Sr ×4; neighbours 12 O at 2.52–3.11 Å
Co ×2; neighbours 6 O at 2.06 Å
W ×2; neighbours 6 O at 1.91 Å
O ×4; neighbours 1 W at 1.91 Å, 1 Co at 2.06 Å, 4 Sr at 2.52–3.11 Å
O ×8; neighbours 1 W at 1.91 Å, 1 Co at 2.07 Å, 4 Sr at 2.62–2.97 Å
Volume 122.9 Å³ per formula unit, formation energy -26.58 eV per formula unit